Crystal structure (calculated, ±0.03 eV/atom)

### Na3AlZrSiP2O12
Space group Cc (No. 9), 80 atoms in the conventional cell
Cell: a = 15.370 Å, b = 8.715 Å, c = 9.134 Å, β = 125.97 °
Na ×4 at 0.7523 0.7755 0.5156
Na ×4 at 0.5047 0.8696 0.2596
Na ×4 at 0.1709 0.0591 0.1183
Zr ×4 at 0.8970 0.2451 0.8506
Al ×4 at 0.6047 0.7798 0.6732
Si ×4 at 0.6385 0.0904 0.5454
P ×4 at 0.5132 0.5233 0.2267
P ×4 at 0.8502 0.6097 0.9524
O ×4 at 0.6421 0.9060 0.5645
O ×4 at 0.8364 0.4334 0.9190
O ×4 at 0.4644 0.4231 0.2999
O ×4 at 0.5564 0.4168 0.1497
O ×4 at 0.7505 0.6868 0.7905
O ×4 at 0.7438 0.1738 0.7150
O ×4 at 0.3584 0.1297 0.1281
O ×4 at 0.6195 0.1278 0.3558
O ×4 at 0.9525 0.6649 0.9787
O ×4 at 0.5402 0.1606 0.5430
O ×4 at 0.6029 0.6203 0.3767
O ×4 at 0.4215 0.6260 0.0774
Volume 247.5 Å³ per formula unit, formation energy -2.935 eV/atom

---

Crystal structure (±3 kJ/mol per atom)

Na7Al2Zr2Si3P3O24
Space group P1 (No. 1), 123 atoms in the conventional cell
Cell: a = 8.812 Å, b = 8.848 Å, c = 21.577 Å, α = 90.43 °, β = 90.18 °, γ = 119.71 °
Na: neighbours 6 to 8 O at 2.27–3.01 Å
Zr: neighbours 6 O at 1.98–2.19 Å
Al: neighbours 6 O at 1.79–2.24 Å
Si: neighbours 4 O at 1.60–1.65 Å
P: neighbours 4 O at 1.51–1.56 Å
O: neighbours 0 to 1 P at 1.51–1.56 Å, 0 to 1 Zr at 1.98–2.19 Å, 0 to 3 Na at 2.27–3.01 Å, 0 to 1 Si at 1.60–1.65 Å, 0 to 1 Al at 1.79–2.24 Å
Volume 487.1 Å³ per formula unit, formation energy -11667 kJ/mol